Polymorphs of Li3Fe4O8 (computed, ±7 meV/atom)

1) R-3m, 140.7 Å³ per formula unit, energy above the lowest 0 meV/atom
   Li: 6 O at 2.12 Å
   Fe: 6 O at 1.89–2.03 Å
   O: 3 Fe at 1.89–2.03 Å, 2 to 3 Li at 2.12 Å
2) C2/m, 135.4 Å³ per formula unit, energy above the lowest 23 meV/atom
   Li: 6 O at 2.00–2.15 Å
   Fe: 6 O at 1.81–2.08 Å
   O: 1 to 3 Li at 2.00–2.15 Å, 2 to 4 Fe at 1.81–2.08 Å
3) P1, 177.8 Å³ per formula unit, energy above the lowest 60 meV/atom
   Li: 4 O at 1.91–2.02 Å
   Fe: 4 O at 1.78–1.89 Å
   O: 2 Fe at 1.78–1.89 Å, 1 to 2 Li at 1.91–2.02 Å

* * *

Li2A3Fe2O12, A = Cr, Mo and W, space group Pbcn (No. 60) (±3 kJ/mol per atom)

compound      a (Å)   b (Å)  c (Å)  volume per formula unit (Å³)  formation energy (kJ/mol)
Li2Cr3Fe2O12  12.434  9.006  8.953  250.6                         -3284
Li2Mo3Fe2O12  12.842  9.503  9.276  283.0                         -3641
Li2W3Fe2O12   12.856  9.541  9.324  285.9                         -3867

* * *

Polymorphs of Li6Fe7O15 (±18 kJ/mol)

A) P1, 252.4 Å³ per formula unit, relative energy 0.0 kJ/mol
   Li: 5 to 6 O at 1.92–2.43 Å
   Fe: 6 O at 1.80–2.36 Å
   O: 2 to 4 Fe at 1.80–2.36 Å, 0 to 4 Li at 1.92–2.43 Å
B) C2, 252.4 Å³ per formula unit, relative energy 4.8 kJ/mol
   Li: 5 to 6 O at 1.93–2.35 Å
   Fe: 6 O at 1.82–2.25 Å
   O: 2 to 4 Fe at 1.82–2.25 Å, 0 to 3 Li at 1.93–2.35 Å

* * *

Polymorphs of Li3Fe2O6 (±7 meV/atom)

A) C2/m, 95.3 Å³ per formula unit, energy above the lowest 0 meV/atom
   Li: 6 O at 1.92–2.18 Å
   Fe: 6 O at 1.85–1.88 Å
   O: 2 Fe at 1.85–1.88 Å, 3 Li at 1.92–2.18 Å

B) P-1, 98.7 Å³ per formula unit, energy above the lowest 13 meV/atom
   Li: 6 O at 1.99–2.35 Å
   Fe: 6 O at 1.71–1.99 Å
   O: 1 to 3 Fe at 1.71–1.99 Å, 2 to 5 Li at 1.99–2.35 Å

C) Pnn2, 92.7 Å³ per formula unit, energy above the lowest 36 meV/atom
   Li: 6 O at 1.99–2.13 Å
   Fe: 6 O at 1.82–1.91 Å
   O: 2 Fe at 1.82–1.91 Å, 3 Li at 1.99–2.13 Å

* * *

Polymorphs of Li5FeO4 (±1.5 kcal/mol)

1) P2_1/c, 98.4 Å³ per formula unit, relative energy 17.2 kcal/mol; a = 8.381 Å, b = 9.466 Å, c = 5.160 Å, β = 106.0 °
   Li: 3 to 4 O at 1.84–2.17 Å
   Fe: 4 O at 1.83–1.92 Å
   O: 3 to 5 Li at 1.84–2.17 Å, 1 Fe at 1.83–1.92 Å

2) P2_1/c, 96.0 Å³ per formula unit, relative energy 10.9 kcal/mol; a = 5.466 Å, b = 6.634 Å, c = 11.123 Å, β = 107.8 °
   Li: 4 O at 1.85–2.20 Å
   Fe: 4 O at 1.86–1.92 Å
   O: 5 Li at 1.85–2.20 Å, 1 Fe at 1.86–1.92 Å

3) Pbca, 94.5 Å³ per formula unit, relative energy 0.0 kcal/mol; a = 9.081 Å, b = 9.130 Å, c = 9.122 Å
   Li: 4 O at 1.90–2.13 Å
   Fe: 4 O at 1.86–1.89 Å
   O: 1 Fe at 1.86–1.89 Å, 5 Li at 1.90–2.13 Å

* * *

Li3FeT3O8, T = V, Cr, Co and Cu, space group R-3m (No. 166) (±3 kJ/mol per atom)

compound: Li3FeV3O8, Li3FeCr3O8, Li3FeCo3O8, Li3FeCu3O8
a (Å): 5.802, 5.749, 5.583, 5.752
c (Å): 14.488, 14.312, 14.143, 14.275
volume per formula unit (Å³): 140.8, 136.5, 127.3, 136.4
T–O distance (Å): 1.97, 1.98, 1.91, 1.97
formation energy from the elements (kJ/mol): -3356, -3158, -2391, -1753